# K2TlAsT6 in Fm-3m (No. 225): T = F, Cl, Br and I (computed, machine-learned potential, ±0.03 eV per atom)

compound: K2TlAsF6, K2TlAsCl6, K2TlAsBr6, K2TlAsI6
a (Å): 9.196, 10.761, 11.245, 11.950
volume per formula unit (Å³): 194.4, 311.5, 355.5, 426.6
T–As distance (Å): 2.03, 2.46, 2.61, 2.82
energy of formation (eV per formula unit): -22.82, -13.38, -10.59, -7.72

# Crystal structures of Tl3AsS3 (±7 meV/atom)

1) Pbca, 184.1 Å³ per formula unit, energy above the lowest 0 meV/atom; a = 5.672 Å, b = 12.131 Å, c = 21.403 Å
   Tl (0.406, 0.277, 0.684): 5 S at 2.96–3.28 Å
   Tl (0.582, 0.329, 0.475): 5 S at 3.00–3.47 Å
   Tl (0.454, 0.430, 0.307): 4 S at 2.90–3.58 Å
   As (0.954, 0.052, 0.083): 3 S at 2.24–2.26 Å
   S (0.117, 0.891, 0.819): 1 As at 2.25 Å, 5 Tl at 2.90–3.58 Å
   S (0.853, 0.054, 0.417): 1 As at 2.26 Å, 4 Tl at 2.99–3.03 Å
   S (0.622, 0.129, 0.590): 1 As at 2.24 Å, 5 Tl at 2.96–3.47 Å

2) R3m, 179.5 Å³ per formula unit, energy above the lowest 1 meV/atom; a = 9.440 Å, c = 6.977 Å
   Tl (0.539, 0.461, 0.462): 5 S at 3.01–3.41 Å
   As (0.667, 0.333, 0.887): 3 S at 2.25 Å
   S (0.543, 0.457, 0.029): 1 As at 2.25 Å, 5 Tl at 3.01–3.41 Å